# Relaxed crystal structure (computed, from a machine-learned potential, ±1.2 kcal/mol per atom)

Sm4Bi3
Space group I-43d (No. 220), 28 atoms in the conventional cell
Cell: a = 9.651 Å
Sm ×16 at 0.0726 0.0726 0.0726; neighbours 6 Bi at 3.23–3.45 Å, 11 Sm at 3.70–4.63 Å
Bi ×12 at 0.0000 0.2500 0.3750; neighbours 8 Sm at 3.23–3.45 Å
Volume 224.7 Å³ per formula unit, formation energy -178 kcal/mol
Same arrangement of atoms: La4As3, Ba4Bi3, Sm4Sb3, La4Rh3